Crystal structures of Na3InTiSiP2O12 (calculated, machine-learned potential, ±7 meV/atom)

A) Cc, 245.2 Å³ per formula unit, energy above the lowest 8 meV/atom; a = 15.245 Å, b = 8.884 Å, c = 8.805 Å, β = 124.7 °
   Na: 6 to 8 O at 2.27–2.98 Å
   Ti: 6 O at 1.89–2.13 Å
   In: 6 O at 1.97–2.20 Å
   Si: 4 O at 1.57–1.68 Å
   P: 4 O at 1.51–1.56 Å
   O: 0 to 1 Si at 1.57–1.68 Å, 0 to 1 In at 1.97–2.20 Å, 0 to 3 Na at 2.27–2.98 Å, 0 to 1 P at 1.51–1.56 Å, 0 to 1 Ti at 1.89–2.13 Å
B) Cc, 245.0 Å³ per formula unit, energy above the lowest 0 meV/atom; a = 15.330 Å, b = 8.849 Å, c = 21.679 Å, β = 90.8 °
   Na: 6 to 8 O at 2.26–3.04 Å
   Ti: 6 O at 1.81–2.16 Å
   In: 6 O at 2.02–2.28 Å
   Si: 4 O at 1.58–1.70 Å
   P: 4 O at 1.49–1.58 Å
   O: 0 to 1 P at 1.49–1.58 Å, 0 to 1 In at 2.02–2.28 Å, 0 to 3 Na at 2.26–3.04 Å, 0 to 1 Si at 1.58–1.70 Å, 0 to 1 Ti at 1.81–2.16 Å

* * *

Relaxed crystal structures (±1.2 kcal/mol per atom)

InTi2N
Space group P6_3/mmc (No. 194), 8 atoms in the conventional cell
Cell: a = 3.072 Å, c = 13.864 Å
Ti ×4; neighbours 3 N at 2.09 Å, 3 Ti at 2.84 Å, 3 In at 2.95 Å
In ×2; neighbours 6 Ti at 2.95 Å, 6 In at 3.07 Å
N ×2; neighbours 6 Ti at 2.09 Å
Volume 56.7 Å³ per formula unit, formation energy -106 kcal/mol

Rb2TlAgCl6
Space group Fm-3m (No. 225), 40 atoms in the conventional cell
Cell: a = 10.393 Å
Rb ×8; neighbours 12 Cl at 3.67 Å
Tl ×4; neighbours 6 Cl at 2.55 Å
Ag ×4; neighbours 6 Cl at 2.65 Å
Cl ×24; neighbours 1 Tl at 2.55 Å, 1 Ag at 2.65 Å, 4 Rb at 3.67 Å
Volume 280.7 Å³ per formula unit, formation energy -324 kcal/mol

KErO2
Space group R-3m (No. 166), 12 atoms in the conventional cell
Cell: a = 3.422 Å, c = 18.471 Å
K ×3; neighbours 6 O at 2.77 Å
Er ×3; neighbours 6 O at 2.28 Å
O ×6; neighbours 3 Er at 2.28 Å, 3 K at 2.77 Å
Volume 62.4 Å³ per formula unit, formation energy -285 kcal/mol

Ag2MgHo2W4O16
Space group P1 (No. 1), 25 atoms in the conventional cell
Cell: a = 7.251 Å, b = 7.402 Å, c = 7.617 Å, α = 63.66 °, β = 63.01 °, γ = 67.89 °
Ho ×1; neighbours 7 O at 2.28–2.37 Å
Ho ×1; neighbours 7 O at 2.28–2.42 Å
Mg ×1; neighbours 5 O at 1.95–2.08 Å
Ag ×1; neighbours 5 O at 2.22–2.73 Å
Ag ×1; neighbours 5 O at 2.26–2.72 Å
W ×1; neighbours 6 O at 1.79–2.16 Å
W ×1; neighbours 6 O at 1.79–2.11 Å
W ×1; neighbours 6 O at 1.76–2.17 Å
W ×1; neighbours 6 O at 1.75–2.22 Å
O ×1; neighbours 2 W at 1.93–2.02 Å, 1 Ho at 2.35 Å
O ×1; neighbours 2 W at 1.93–2.02 Å, 1 Ho at 2.32 Å
O ×1; neighbours 2 W at 1.95–2.07 Å, 1 Ho at 2.37 Å, 1 Ag at 2.72 Å
O ×1; neighbours 2 W at 1.95–2.05 Å, 1 Ho at 2.42 Å, 1 Ag at 2.72 Å
O ×1; neighbours 1 W at 1.76 Å, 1 Ho at 2.31 Å
O ×1; neighbours 1 W at 1.75 Å, 1 Ho at 2.30 Å
O ×1; neighbours 1 W at 1.80 Å, 1 Ho at 2.28 Å, 1 Ag at 2.38 Å
O ×1; neighbours 1 W at 1.80 Å, 1 Ho at 2.28 Å, 1 Ag at 2.56 Å
O ×1; neighbours 1 W at 1.90 Å, 1 Mg at 1.95 Å, 1 Ho at 2.32 Å
O ×1; neighbours 1 W at 1.90 Å, 1 Mg at 2.02 Å, 1 Ho at 2.31 Å
O ×1; neighbours 1 Mg at 1.98 Å, 1 W at 1.99 Å, 1 Ho at 2.29 Å, 1 Ag at 2.29 Å
O ×1; neighbours 1 Mg at 1.95 Å, 1 W at 2.00 Å, 1 Ag at 2.26 Å, 1 Ho at 2.29 Å
O ×1; neighbours 1 Mg at 2.08 Å, 3 W at 2.10–2.22 Å, 1 Ag at 2.73 Å
O ×1; neighbours 3 W at 2.08–2.17 Å, 1 Ag at 2.60 Å
O ×1; neighbours 1 W at 1.79 Å, 1 Ag at 2.26 Å, 1 Ho at 2.37 Å
O ×1; neighbours 1 W at 1.79 Å, 1 Ag at 2.22 Å, 1 Ho at 2.38 Å
Volume 318.5 Å³ per formula unit, formation energy -1349 kcal/mol

ZnCdCr4Se8
Space group F-43m (No. 216), 56 atoms in the conventional cell
Cell: a = 10.597 Å
Zn ×4; neighbours 4 Se at 2.47 Å
Cr ×16; neighbours 6 Se at 2.51–2.54 Å
Cd ×4; neighbours 4 Se at 2.56 Å
Se ×16; neighbours 3 Cr at 2.51 Å, 1 Cd at 2.56 Å
Se ×16; neighbours 1 Zn at 2.47 Å, 3 Cr at 2.54 Å
Volume 297.5 Å³ per formula unit, formation energy -249 kcal/mol

AsS3Cl3F6
Space group P-1 (No. 2), 26 atoms in the conventional cell
Cell: a = 7.557 Å, b = 7.783 Å, c = 9.887 Å, α = 79.90 °, β = 68.22 °, γ = 65.35 °
As ×2; neighbours 6 F at 1.72 Å
S ×2; neighbours 1 S at 1.87 Å
S ×2; neighbours 1 S at 1.87 Å, 1 Cl at 2.04 Å
S ×2; neighbours 2 Cl at 1.96–1.98 Å
Cl ×2; neighbours 1 S at 1.96 Å
Cl ×2; neighbours 1 S at 2.04 Å
Cl ×2; neighbours 1 S at 1.98 Å
F ×2; neighbours 1 As at 1.72 Å
F ×2; neighbours 1 As at 1.73 Å
F ×2; neighbours 1 As at 1.73 Å
F ×2; neighbours 1 As at 1.72 Å
F ×2; neighbours 1 As at 1.73 Å
F ×2; neighbours 1 As at 1.72 Å
Volume 245.3 Å³ per formula unit, formation energy -381 kcal/mol

Sm3AlN
Space group Pm-3m (No. 221), 5 atoms in the conventional cell
Cell: a = 4.859 Å
Sm ×3; neighbours 2 N at 2.43 Å, 4 Al at 3.44 Å, 8 Sm at 3.44 Å
Al ×1; neighbours 12 Sm at 3.44 Å
N ×1; neighbours 6 Sm at 2.43 Å
Volume 114.7 Å³ per formula unit, formation energy -103 kcal/mol

Li4NiMn3O8
Space group C2/m (No. 12), 32 atoms in the conventional cell
Cell: a = 9.974 Å, b = 5.873 Å, c = 5.892 Å, β = 126.00 °
Li ×4; neighbours 6 O at 2.01–2.24 Å
Li ×2; neighbours 6 O at 2.03–2.10 Å
Li ×2; neighbours 6 O at 2.13–2.23 Å
Mn ×4; neighbours 6 O at 1.93–2.16 Å
Mn ×2; neighbours 6 O at 1.91–1.94 Å
Ni ×2; neighbours 6 O at 2.03–2.07 Å
O ×4; neighbours 3 Mn at 1.91–2.16 Å, 3 Li at 2.01–2.13 Å
O ×8; neighbours 2 Mn at 1.94 Å, 1 Ni at 2.07 Å, 3 Li at 2.10–2.23 Å
O ×4; neighbours 2 Mn at 1.93 Å, 3 Li at 2.03–2.24 Å, 1 Ni at 2.03 Å
Volume 139.6 Å³ per formula unit, formation energy -761 kcal/mol

* * *

Relaxed crystal structure (±0.03 eV per atom)

Na14In4Ti4Si9S3O48
Space group P1 (No. 1), 246 atoms in the conventional cell
Cell: a = 8.950 Å, b = 15.528 Å, c = 21.654 Å, α = 90.17 °, β = 90.04 °, γ = 90.01 °
Na: neighbours 6 to 9 O at 2.27–3.05 Å
Ti: neighbours 6 O at 1.76–2.36 Å
In: neighbours 6 O at 2.01–2.59 Å
Si: neighbours 4 O at 1.59–1.68 Å
S: neighbours 4 O at 1.45–1.50 Å
O: neighbours 0 to 1 Si at 1.59–1.68 Å, 0 to 1 In at 2.01–2.59 Å, 0 to 3 Na at 2.27–3.05 Å, 0 to 1 S at 1.45–1.50 Å, 0 to 1 Ti at 1.76–2.36 Å
Volume 1003.1 Å³ per formula unit, formation energy -209.97 eV per formula unit

* * *

Crystal structures of Ti2CoIn (±3 kJ/mol)

a) Fm-3m, 65.1 Å³ per formula unit, energy above the lowest 0.0 kJ/mol; a = 6.385 Å
   Ti (0.750, 0.750, 0.250): 4 Co at 2.76 Å, 4 In at 2.76 Å, 6 Ti at 3.19 Å
   In (0.500, 0.500, 0.000): 8 Ti at 2.76 Å, 6 Co at 3.19 Å
   Co (0.000, 0.000, 0.500): 8 Ti at 2.76 Å, 6 In at 3.19 Å

b) F-43m, 63.2 Å³ per formula unit, energy above the lowest 18.9 kJ/mol; a = 6.324 Å
   Ti (0.500, 0.500, 0.000): 4 In at 2.74 Å, 4 Ti at 2.74 Å, 6 Co at 3.16 Å
   Ti (0.250, 0.750, 0.750): 4 Ti at 2.74 Å, 4 Co at 2.74 Å, 6 In at 3.16 Å
   In (0.750, 0.750, 0.750): 10 Ti at 2.74–3.16 Å, 4 Co at 2.74 Å
   Co (0.500, 0.500, 0.500): 10 Ti at 2.74–3.16 Å, 4 In at 2.74 Å